Relaxed crystal structures (calculated, from a machine-learned potential, ±5 kJ/mol per atom)

### SrGe
Space group Cmcm (No. 63), 8 atoms in the conventional cell
Cell: a = 4.800 Å, b = 11.324 Å, c = 4.160 Å
Sr ×4; neighbours 7 Ge at 3.26–3.37 Å, 10 Sr at 3.74–4.80 Å
Ge ×4; neighbours 2 Ge at 2.64 Å, 7 Sr at 3.26–3.37 Å
Volume 56.5 Å³ per formula unit, formation energy -131 kJ/mol

### TiVO4
Space group P1 (No. 1), 24 atoms in the conventional cell
Cell: a = 5.395 Å, b = 7.511 Å, c = 7.633 Å, α = 104.25 °, β = 101.55 °, γ = 110.41 °
Ti ×1; neighbours 6 O at 1.89–2.13 Å
Ti ×1; neighbours 6 O at 1.86–2.10 Å
Ti ×1; neighbours 6 O at 1.88–2.14 Å
Ti ×1; neighbours 6 O at 1.87–2.16 Å
V ×1; neighbours 6 O at 1.72–2.08 Å
V ×1; neighbours 6 O at 1.74–2.04 Å
V ×1; neighbours 6 O at 1.76–2.06 Å
V ×1; neighbours 6 O at 1.73–2.05 Å
O ×1; neighbours 2 V at 1.74–2.08 Å, 1 Ti at 2.13 Å
O ×1; neighbours 2 V at 1.89–1.95 Å, 1 Ti at 1.90 Å
O ×1; neighbours 2 V at 1.72–2.01 Å, 1 Ti at 2.14 Å
O ×1; neighbours 1 Ti at 1.87 Å, 2 V at 1.95–2.02 Å
O ×1; neighbours 1 Ti at 1.89 Å, 2 V at 1.92–2.00 Å
O ×1; neighbours 2 V at 1.76–2.00 Å, 1 Ti at 2.10 Å
O ×1; neighbours 1 Ti at 1.88 Å, 2 V at 1.92–2.00 Å
O ×1; neighbours 2 V at 1.73–2.01 Å, 1 Ti at 2.16 Å
O ×1; neighbours 2 Ti at 1.88 Å, 1 V at 2.04 Å
O ×1; neighbours 1 V at 1.89 Å, 2 Ti at 1.94–1.99 Å
O ×1; neighbours 2 Ti at 1.88–1.93 Å, 1 V at 2.01 Å
O ×1; neighbours 1 V at 1.88 Å, 2 Ti at 1.96 Å
O ×1; neighbours 1 V at 1.88 Å, 2 Ti at 1.96–1.97 Å
O ×1; neighbours 2 Ti at 1.88 Å, 1 V at 2.05 Å
O ×1; neighbours 1 V at 1.87 Å, 2 Ti at 1.95–1.98 Å
O ×1; neighbours 2 Ti at 1.86–1.89 Å, 1 V at 2.06 Å
Volume 66.7 Å³ per formula unit, formation energy -1650 kJ/mol

### YBiSn2O7
Space group Imma (No. 74), 44 atoms in the conventional cell
Cell: a = 7.351 Å, b = 7.412 Å, c = 10.460 Å
Y ×4; neighbours 8 O at 2.22–2.54 Å
Sn ×4; neighbours 6 O at 2.04 Å
Sn ×4; neighbours 6 O at 2.05 Å
Bi ×4; neighbours 8 O at 2.31–2.56 Å
O ×4; neighbours 2 Y at 2.22 Å, 2 Bi at 2.31 Å
O ×4; neighbours 2 Sn at 2.05 Å, 2 Bi at 2.54 Å
O ×4; neighbours 2 Sn at 2.04 Å, 2 Y at 2.54 Å
O ×16; neighbours 2 Sn at 2.05 Å, 1 Y at 2.49 Å, 1 Bi at 2.56 Å
Volume 142.5 Å³ per formula unit, formation energy -2442 kJ/mol

### KTm2Cl7
Space group P2_1/c (No. 14), 40 atoms in the conventional cell
Cell: a = 6.802 Å, b = 12.429 Å, c = 12.521 Å, β = 90.07 °
K ×4; neighbours 10 Cl at 3.16–3.86 Å
Tm ×4; neighbours 7 Cl at 2.64–2.73 Å
Tm ×4; neighbours 7 Cl at 2.63–2.69 Å
Cl ×4; neighbours 2 Tm at 2.67 Å, 2 K at 3.26–3.61 Å
Cl ×4; neighbours 2 Tm at 2.69–2.73 Å, 2 K at 3.27–3.74 Å
Cl ×4; neighbours 2 Tm at 2.65–2.66 Å, 1 K at 3.64 Å
Cl ×4; neighbours 2 Tm at 2.65 Å, 1 K at 3.32 Å
Cl ×4; neighbours 2 Tm at 2.64–2.69 Å, 1 K at 3.16 Å
Cl ×4; neighbours 2 Tm at 2.68 Å, 2 K at 3.23–3.86 Å
Cl ×4; neighbours 2 Tm at 2.63–2.69 Å, 1 K at 3.17 Å
Volume 264.7 Å³ per formula unit, formation energy -2483 kJ/mol

### Mg2RhCu
Space group Cm (No. 8), 8 atoms in the conventional cell
Cell: a = 9.542 Å, b = 3.091 Å, c = 4.366 Å, β = 109.70 °
Mg ×2; neighbours 4 Rh at 2.68 Å, 3 Cu at 2.72–2.78 Å, 6 Mg at 2.95–3.09 Å
Mg ×2; neighbours 4 Cu at 2.68 Å, 3 Rh at 2.69–2.79 Å, 6 Mg at 2.95–3.09 Å
Cu ×2; neighbours 4 Rh at 2.63–3.28 Å, 7 Mg at 2.68–2.78 Å, 2 Cu at 3.09 Å
Rh ×2; neighbours 4 Cu at 2.63–3.28 Å, 7 Mg at 2.68–2.79 Å, 2 Rh at 3.09 Å
Volume 60.6 Å³ per formula unit, formation energy -93 kJ/mol

### BaCaHfNbO6
Space group F-43m (No. 216), 40 atoms in the conventional cell
Cell: a = 8.154 Å
Ba ×4; neighbours 12 O at 2.88 Å
Ca ×4; neighbours 12 O at 2.88 Å
Hf ×4; neighbours 6 O at 2.06 Å
Nb ×4; neighbours 6 O at 2.01 Å
O ×24; neighbours 1 Nb at 2.01 Å, 1 Hf at 2.06 Å, 2 Ba at 2.88 Å, 2 Ca at 2.88 Å
Volume 135.5 Å³ per formula unit, formation energy -3179 kJ/mol